Crystal structures (calculated, ±0.05 eV per atom)

CoN5ClO4
Space group I4_1/a (No. 88), 88 atoms in the conventional cell, origin choice 2
Cell: a = 10.291 Å, c = 13.577 Å
Co ×8 at 0.0000 0.7500 0.6564; neighbours 5 N at 1.58–2.06 Å, 1 Cl at 2.20 Å
N ×16 at 0.3168 0.1715 0.1455; neighbours 2 O at 1.20 Å, 1 Co at 2.06 Å
N ×8 at 0.5000 0.2500 0.2726; neighbours 1 Co at 1.58 Å
N ×16 at 0.4259 0.4303 0.1530; neighbours 1 Co at 2.01 Å
Cl ×8 at 0.5000 0.2500 0.9940; neighbours 1 Co at 2.20 Å
O ×16 at 0.8094 0.5553 0.6525; neighbours 1 N at 1.20 Å
O ×16 at 0.2300 0.2493 0.1327; neighbours 1 N at 1.21 Å
Volume 179.7 Å³ per formula unit, formation energy 11.87 eV per formula unit

Ho11Te16ClO48
Space group P-1 (No. 2), 76 atoms in the conventional cell
Cell: a = 5.490 Å, b = 11.880 Å, c = 18.240 Å, α = 100.94 °, β = 95.55 °, γ = 99.88 °
Ho ×2 at 0.1240 0.5670 0.7313; neighbours 8 O at 2.21–2.81 Å
Ho ×2 at 0.0947 0.8869 0.1863; neighbours 8 O at 2.23–2.98 Å
Ho ×2 at 0.7135 0.7842 0.7067; neighbours 8 O at 2.24–2.53 Å
Ho ×2 at 0.2853 0.1052 0.4776; neighbours 8 O at 2.23–2.52 Å
Ho ×1 at 0.0000 0.0000 0.0000; neighbours 6 O at 2.20–2.35 Å
Ho ×2 at 0.5590 0.6798 0.2224; neighbours 7 O at 2.25–2.41 Å
Te ×2 at 0.7895 0.2090 0.6191; neighbours 3 O at 1.87–1.92 Å
Te ×2 at 0.4918 0.8033 0.0478; neighbours 3 O at 1.86–1.91 Å
Te ×2 at 0.1633 0.6813 0.5630; neighbours 3 O at 1.86–1.87 Å
Te ×2 at 0.0631 0.4466 0.8908; neighbours 4 O at 1.88–2.40 Å, 1 Cl at 2.86 Å
Te ×2 at 0.6550 0.1151 0.1633; neighbours 3 O at 1.87 Å
Te ×2 at 0.7956 0.9948 0.3387; neighbours 3 O at 1.87–1.89 Å
Te ×2 at 0.2320 0.3244 0.1170; neighbours 3 O at 1.86–1.89 Å
Te ×2 at 0.5139 0.5544 0.3931; neighbours 4 O at 1.85–2.16 Å
Cl ×1 at 0.5000 0.5000 0.0000; neighbours 2 Te at 2.86 Å
O ×2 at 0.4739 0.7331 0.4304; neighbours 2 Te at 1.92–2.16 Å, 1 Ho at 2.39 Å
O ×2 at 0.1885 0.1612 0.0805; neighbours 1 Te at 1.89 Å, 1 Ho at 2.20 Å
O ×2 at 0.8701 0.9273 0.6503; neighbours 1 Te at 1.88 Å, 2 Ho at 2.24–2.34 Å
O ×2 at 0.3030 0.3940 0.6800; neighbours 1 Te at 1.88 Å, 2 Ho at 2.25–2.49 Å
O ×2 at 0.3818 0.7765 0.1377; neighbours 1 Te at 1.87 Å, 2 Ho at 2.33–2.35 Å
O ×2 at 0.1377 0.2922 0.8546; neighbours 1 Te at 1.95 Å, 2 Ho at 2.23–2.30 Å
O ×2 at 0.1185 0.3136 0.2100; neighbours 1 Te at 1.88 Å, 2 Ho at 2.30 Å
O ×2 at 0.4440 0.6016 0.6565; neighbours 1 Te at 1.96 Å, 2 Ho at 2.35–2.37 Å
O ×2 at 0.6070 0.2576 0.2188; neighbours 1 Te at 1.87 Å, 2 Ho at 2.31–2.37 Å
O ×2 at 0.6649 0.1966 0.7112; neighbours 1 Te at 1.90 Å, 2 Ho at 2.32–2.63 Å
O ×2 at 0.9164 0.0790 0.2228; neighbours 1 Te at 1.87 Å, 2 Ho at 2.45–2.63 Å
O ×2 at 0.0678 0.6516 0.9289; neighbours 2 Te at 1.86–2.40 Å
O ×2 at 0.3946 0.9341 0.4363; neighbours 1 Te at 1.87 Å, 2 Ho at 2.23–2.41 Å
O ×2 at 0.1561 0.1409 0.7270; neighbours 1 Te at 1.89 Å, 2 Ho at 2.23–2.38 Å
O ×2 at 0.6984 0.0822 0.9552; neighbours 1 Te at 1.86 Å, 2 Ho at 2.23–2.98 Å
O ×2 at 0.2943 0.4948 0.8278; neighbours 1 Te at 1.88 Å, 2 Ho at 2.29–2.41 Å
O ×2 at 0.0166 0.2317 0.4881; neighbours 1 Te at 1.86 Å, 1 Ho at 2.28 Å
O ×2 at 0.8083 0.4537 0.6515; neighbours 1 Te at 1.85 Å, 1 Ho at 2.21 Å
O ×2 at 0.5534 0.2007 0.4019; neighbours 1 Te at 1.87 Å, 2 Ho at 2.40 Å
O ×2 at 0.5942 0.9581 0.7882; neighbours 1 Te at 1.88 Å, 2 Ho at 2.23–2.53 Å
O ×2 at 0.8992 0.9505 0.4281; neighbours 1 Te at 1.87 Å, 2 Ho at 2.23–2.52 Å
O ×2 at 0.2043 0.0889 0.9123; neighbours 1 Te at 1.91 Å, 2 Ho at 2.35–2.41 Å
O ×2 at 0.1963 0.5516 0.1850; neighbours 1 Te at 1.89 Å, 2 Ho at 2.25–2.81 Å
O ×2 at 0.9977 0.3082 0.3510; neighbours 1 Te at 1.87 Å, 2 Ho at 2.30–2.43 Å
Volume 1140.5 Å³ per formula unit, formation energy -172.05 eV per formula unit

MoSeS
Space group P-3m1 (No. 164), 12 atoms in the conventional cell
Cell: a = 3.210 Å, c = 33.453 Å
Mo ×2 at 0.3333 0.6667 0.7209; neighbours 6 Se at 2.51 Å
Mo ×2 at 0.3333 0.6667 0.0908; neighbours 6 S at 2.41 Å
Se ×2 at 0.3333 0.6667 0.3296; neighbours 3 Mo at 2.51 Å
Se ×2 at 0.6667 0.3333 0.7713; neighbours 3 Mo at 2.51 Å
S ×2 at 0.3333 0.6667 0.9553; neighbours 3 Mo at 2.41 Å
S ×2 at 0.6667 0.3333 0.1370; neighbours 3 Mo at 2.41 Å
Volume 74.6 Å³ per formula unit, formation energy -2.49 eV per formula unit
Same arrangement of atoms: WSeS

K2FeO4
Space group Pnma (No. 62), 28 atoms in the conventional cell
Cell: a = 7.633 Å, b = 5.755 Å, c = 10.221 Å
K ×4 at 0.5181 0.2500 0.8059; neighbours 9 O at 2.69–3.08 Å
K ×4 at 0.8386 0.2500 0.0907; neighbours 11 O at 2.71–3.47 Å
Fe ×4 at 0.2679 0.2500 0.0773; neighbours 4 O at 1.65 Å
O ×8 at 0.8128 0.5160 0.8512; neighbours 1 Fe at 1.65 Å, 5 K at 2.72–3.20 Å
O ×4 at 0.2027 0.2500 0.9227; neighbours 1 Fe at 1.66 Å, 5 K at 2.69–3.27 Å
O ×4 at 0.0169 0.7500 0.5879; neighbours 1 Fe at 1.65 Å, 5 K at 2.71–3.47 Å
Volume 112.3 Å³ per formula unit, formation energy -10.27 eV per formula unit

Mn3BiO8
Space group P4_332 (No. 212), 48 atoms in the conventional cell
Cell: a = 8.422 Å
Mn ×12 at 0.0981 0.1519 0.6250; neighbours 6 O at 1.89–1.91 Å
Bi ×4 at 0.1250 0.8750 0.3750; neighbours 6 O at 2.28 Å
O ×24 at 0.0719 0.1388 0.4018; neighbours 2 Mn at 1.89 Å, 1 Bi at 2.28 Å
O ×8 at 0.1269 0.6269 0.8731; neighbours 3 Mn at 1.91 Å
Volume 149.3 Å³ per formula unit, formation energy -17.96 eV per formula unit
Same arrangement of atoms: Mn3SnO8

PrPdGa
Space group Pnma (No. 62), 12 atoms in the conventional cell
Cell: a = 7.087 Å, b = 4.521 Å, c = 7.648 Å
Pr ×4 at 0.0248 0.2500 0.3059; neighbours 6 Pd at 2.90–3.52 Å, 6 Ga at 3.09–3.27 Å, 6 Pr at 3.65–4.52 Å
Ga ×4 at 0.1672 0.2500 0.9239; neighbours 4 Pd at 2.63–2.71 Å, 6 Pr at 3.09–3.27 Å
Pd ×4 at 0.2861 0.2500 0.5978; neighbours 4 Ga at 2.63–2.71 Å, 6 Pr at 2.90–3.52 Å
Volume 61.3 Å³ per formula unit, formation energy -2.78 eV per formula unit

Li4Cu3Cr3W2O16
Space group P1 (No. 1), 28 atoms in the conventional cell
Cell: a = 5.815 Å, b = 5.836 Å, c = 9.606 Å, α = 91.35 °, β = 91.04 °, γ = 119.54 °
Li ×1 at 0.6745 0.3363 0.0926; neighbours 4 O at 1.92–2.06 Å
Li ×1 at 0.9855 0.9801 0.0123; neighbours 4 O at 1.78–2.01 Å
Li ×1 at 0.0093 0.9868 0.5191; neighbours 4 O at 1.83–2.04 Å
Li ×1 at 0.3365 0.6946 0.5871; neighbours 4 O at 1.92–1.97 Å
Cr ×1 at 0.8022 0.6556 0.7717; neighbours 6 O at 1.76–2.24 Å
Cr ×1 at 0.6595 0.8195 0.2827; neighbours 6 O at 1.92–2.08 Å
Cr ×1 at 0.1687 0.8199 0.2824; neighbours 6 O at 1.92–2.14 Å
Cu ×1 at 0.8352 0.1787 0.7917; neighbours 6 O at 1.90–2.33 Å
Cu ×1 at 0.3396 0.1671 0.7944; neighbours 6 O at 1.89–2.39 Å
Cu ×1 at 0.1760 0.3342 0.2863; neighbours 6 O at 1.89–2.29 Å
W ×1 at 0.6749 0.3274 0.5072; neighbours 6 O at 1.80–2.15 Å
W ×1 at 0.3296 0.6549 0.0108; neighbours 6 O at 1.84–2.06 Å
O ×1 at 0.8103 0.1455 0.4209; neighbours 1 W at 1.80 Å, 1 Li at 2.04 Å, 1 Cr at 2.08 Å, 1 Cu at 2.29 Å
O ×1 at 0.5249 0.0688 0.6487; neighbours 1 W at 1.93 Å, 1 Li at 1.97 Å, 2 Cu at 2.02–2.07 Å
O ×1 at 0.6841 0.3632 0.8819; neighbours 1 Cr at 1.86 Å, 2 Cu at 1.90–1.91 Å, 1 Li at 2.03 Å
O ×1 at 0.9962 0.9954 0.7094; neighbours 1 Li at 1.83 Å, 1 Cr at 1.85 Å, 2 Cu at 1.89 Å
O ×1 at 0.9983 0.9953 0.1978; neighbours 1 Li at 1.78 Å, 1 Cu at 1.89 Å, 2 Cr at 1.92 Å
O ×1 at 0.3416 0.1673 0.4160; neighbours 1 W at 1.87 Å, 1 Li at 1.98 Å, 1 Cu at 2.09 Å, 1 Cr at 2.14 Å
O ×1 at 0.9640 0.5241 0.6410; neighbours 1 W at 1.94 Å, 1 Cr at 1.94 Å, 1 Li at 1.97 Å, 1 Cu at 2.33 Å
O ×1 at 0.5427 0.5312 0.6447; neighbours 1 Cr at 1.76 Å, 1 Li at 1.95 Å, 1 W at 2.15 Å, 1 Cu at 2.39 Å
O ×1 at 0.1632 0.3256 0.9233; neighbours 1 W at 1.84 Å, 1 Li at 1.98 Å, 2 Cu at 2.05–2.09 Å
O ×1 at 0.8270 0.6476 0.3992; neighbours 1 W at 1.96 Å, 1 Li at 2.04 Å, 2 Cr at 2.05–2.09 Å
O ×1 at 0.5091 0.5389 0.1438; neighbours 1 Cr at 1.92 Å, 1 Li at 1.92 Å, 1 W at 1.97 Å, 1 Cu at 2.22 Å
O ×1 at 0.0428 0.5194 0.1537; neighbours 1 Cr at 1.93 Å, 1 Li at 1.93 Å, 1 W at 2.03 Å, 1 Cu at 2.06 Å
O ×1 at 0.3394 0.6648 0.3873; neighbours 1 Cu at 1.91 Å, 1 Li at 1.92 Å, 2 Cr at 1.93 Å
O ×1 at 0.6344 0.8010 0.9071; neighbours 1 W at 1.86 Å, 1 Li at 2.01 Å, 1 Cr at 2.04 Å, 1 Cu at 2.25 Å
O ×1 at 0.4785 0.9567 0.1596; neighbours 2 Cr at 1.99 Å, 1 Li at 2.06 Å, 1 W at 2.06 Å
O ×1 at 0.1521 0.7998 0.9194; neighbours 1 W at 1.85 Å, 1 Li at 1.96 Å, 1 Cr at 2.24 Å, 1 Cu at 2.26 Å
Volume 283.4 Å³ per formula unit, formation energy -54.78 eV per formula unit

NiMn2Fe3P6O24
Space group P1 (No. 1), 36 atoms in the conventional cell
Cell: a = 8.120 Å, b = 8.122 Å, c = 8.443 Å, α = 117.43 °, β = 93.58 °, γ = 116.78 °
Mn ×1 at 0.0009 0.0021 0.0029; neighbours 6 O at 1.94–2.31 Å
Mn ×1 at 0.5010 0.9998 0.5000; neighbours 6 O at 1.93–2.27 Å
Fe ×1 at 0.8614 0.2969 0.1586; neighbours 6 O at 1.86–2.20 Å
Fe ×1 at 0.6416 0.7023 0.3372; neighbours 6 O at 1.89–2.25 Å
Fe ×1 at 0.3596 0.2986 0.6609; neighbours 6 O at 1.87–2.20 Å
Ni ×1 at 0.1314 0.6996 0.8371; neighbours 6 O at 1.84–2.25 Å
P ×1 at 0.9393 0.2121 0.4684; neighbours 4 O at 1.50–1.58 Å
P ×1 at 0.5404 0.7946 0.7512; neighbours 4 O at 1.50–1.57 Å
P ×1 at 0.2438 0.4781 0.0307; neighbours 4 O at 1.50–1.58 Å
P ×1 at 0.7585 0.5264 0.9640; neighbours 4 O at 1.50–1.58 Å
P ×1 at 0.4536 0.2054 0.2505; neighbours 4 O at 1.50–1.56 Å
P ×1 at 0.0646 0.7837 0.5325; neighbours 4 O at 1.50–1.56 Å
O ×1 at 0.8978 0.7998 0.4706; neighbours 1 P at 1.50 Å, 1 Fe at 1.90 Å
O ×1 at 0.6886 0.6541 0.1044; neighbours 1 P at 1.51 Å, 1 Fe at 1.92 Å
O ×1 at 0.9398 0.1636 0.2691; neighbours 1 P at 1.54 Å, 1 Fe at 1.98 Å, 1 Mn at 2.24 Å
O ×1 at 0.4973 0.4331 0.3214; neighbours 1 P at 1.51 Å, 1 Fe at 1.89 Å
O ×1 at 0.9478 0.4194 0.6026; neighbours 1 P at 1.50 Å, 1 Ni at 1.93 Å
O ×1 at 0.7319 0.0238 0.4361; neighbours 1 P at 1.58 Å, 1 Mn at 1.93 Å, 1 Fe at 2.06 Å
O ×1 at 0.7477 0.9639 0.9105; neighbours 1 P at 1.57 Å, 1 Mn at 1.98 Å, 1 Fe at 2.20 Å
O ×1 at 0.5561 0.8433 0.5918; neighbours 1 P at 1.57 Å, 1 Mn at 1.95 Å, 1 Fe at 2.25 Å
O ×1 at 0.8432 0.4378 0.0419; neighbours 1 P at 1.50 Å, 1 Fe at 1.86 Å
O ×1 at 0.3938 0.6695 0.2304; neighbours 1 P at 1.54 Å, 1 Fe at 2.00 Å, 1 Mn at 2.27 Å
O ×1 at 0.9150 0.7036 0.9335; neighbours 1 P at 1.58 Å, 1 Mn at 1.96 Å, 1 Ni at 1.99 Å
O ×1 at 0.6091 0.1738 0.1796; neighbours 1 P at 1.50 Å, 1 Fe at 1.89 Å
O ×1 at 0.3854 0.8263 0.8224; neighbours 1 P at 1.50 Å, 1 Ni at 1.89 Å
O ×1 at 0.0855 0.2941 0.0542; neighbours 1 P at 1.58 Å, 1 Mn at 1.96 Å, 1 Fe at 2.08 Å
O ×1 at 0.6062 0.3315 0.7679; neighbours 1 P at 1.53 Å, 1 Fe at 1.99 Å, 1 Mn at 2.27 Å
O ×1 at 0.1564 0.5675 0.9564; neighbours 1 P at 1.50 Å, 1 Ni at 1.84 Å
O ×1 at 0.4415 0.1582 0.4102; neighbours 1 P at 1.56 Å, 1 Mn at 1.97 Å, 1 Fe at 2.20 Å
O ×1 at 0.2479 0.0383 0.0927; neighbours 1 P at 1.56 Å, 1 Mn at 1.94 Å, 1 Ni at 2.25 Å
O ×1 at 0.2682 0.9718 0.5630; neighbours 1 P at 1.56 Å, 1 Mn at 1.94 Å, 1 Fe at 2.10 Å
O ×1 at 0.0486 0.5737 0.3935; neighbours 1 P at 1.50 Å, 1 Fe at 1.93 Å
O ×1 at 0.5016 0.5684 0.6777; neighbours 1 P at 1.50 Å, 1 Fe at 1.89 Å
O ×1 at 0.0683 0.8279 0.7338; neighbours 1 P at 1.56 Å, 1 Ni at 1.84 Å, 1 Mn at 2.31 Å
O ×1 at 0.3250 0.3602 0.8984; neighbours 1 P at 1.51 Å, 1 Fe at 1.90 Å
O ×1 at 0.1012 0.1970 0.5437; neighbours 1 P at 1.50 Å, 1 Fe at 1.87 Å
Volume 414.8 Å³ per formula unit, formation energy -76.85 eV per formula unit